## Relaxed crystal structure (calculated, from a machine-learned potential, ±0.03 eV/atom)

Na3GaP8O23
Space group P4_132 (No. 213), 140 atoms in the conventional cell
Cell: a = 11.830 Å
Na ×12; neighbours 6 O at 2.34–2.48 Å
Ga ×4; neighbours 6 O at 1.94 Å
P ×24; neighbours 4 O at 1.47–1.61 Å
P ×8; neighbours 4 O at 1.46–1.56 Å
O ×8; neighbours 1 P at 1.46 Å, 3 Na at 2.48 Å
O ×24; neighbours 1 P at 1.47 Å, 2 Na at 2.34–2.39 Å
O ×12; neighbours 2 P at 1.59 Å
O ×24; neighbours 2 P at 1.56–1.61 Å
O ×24; neighbours 1 P at 1.49 Å, 1 Ga at 1.94 Å
Volume 413.9 Å³ per formula unit, formation energy -2.465 eV/atom